Relaxed crystal structures (calculated, ±4 kJ/mol per atom)

PuBO3
Space group R3m (No. 160), 15 atoms in the conventional cell
Cell: a = 5.025 Å, c = 7.867 Å
Pu ×3 at 0.3333 0.6667 0.7178
B ×3 at 0.3333 0.6667 0.2702
O ×9 at 0.1769 0.8231 0.2818
Volume 57.3 Å³ per formula unit, formation energy -1516 kJ/mol

---

RbB5O8
Space group Pbca (No. 61), 112 atoms in the conventional cell
Cell: a = 7.448 Å, b = 11.761 Å, c = 14.730 Å
Rb ×8 at 0.9377 0.7121 0.6208
B ×8 at 0.1923 0.4342 0.0431
B ×8 at 0.5264 0.9737 0.1556
B ×8 at 0.4094 0.4096 0.9183
B ×8 at 0.9486 0.7264 0.8747
B ×8 at 0.5887 0.0988 0.2871
O ×8 at 0.1828 0.3231 0.0633
O ×8 at 0.5045 0.9675 0.6510
O ×8 at 0.3808 0.9428 0.7981
O ×8 at 0.0930 0.5137 0.0907
O ×8 at 0.8584 0.7942 0.8054
O ×8 at 0.0722 0.7968 0.9282
O ×8 at 0.3035 0.0252 0.4752
O ×8 at 0.4471 0.3630 0.3284
Volume 161.3 Å³ per formula unit, formation energy -3674 kJ/mol